## ZrA3 (P-62m), A = Cl, Br and I (computed, machine-learned potential, ±3 kJ/mol per atom)

ZrCl3: a 6.295 Å; c 6.077 Å; volume per formula unit 104.3 Å³; A–Zr distance 2.51 Å; formation energy from the elements -775 kJ/mol. ZrBr3: a 6.688 Å; c 6.260 Å; volume per formula unit 121.2 Å³; A–Zr distance 2.66 Å; formation energy from the elements -604 kJ/mol. ZrI3: a 7.216 Å; c 6.602 Å; volume per formula unit 148.9 Å³; A–Zr distance 2.86 Å; formation energy from the elements -423 kJ/mol.


## NaAgZr2F11 polymorphs (±2 kcal/mol)

A) P-1, 225.3 Å³ per formula unit, energy above the lowest 0.0 kcal/mol
   Na: 6 F at 2.21–2.53 Å
   Zr: 7 F at 1.95–2.15 Å
   Ag: 6 F at 2.04–2.39 Å
   F: 1 to 2 Zr at 1.95–2.15 Å, 0 to 1 Na at 2.21–2.53 Å, 0 to 1 Ag at 2.04–2.39 Å
B) P1, 225.0 Å³ per formula unit, energy above the lowest 0.3 kcal/mol
   Na: 8 F at 2.24–2.83 Å
   Zr: 7 F at 1.96–2.14 Å
   Ag: 6 F at 2.09–2.38 Å
   F: 1 to 2 Zr at 1.96–2.14 Å, 0 to 1 Na at 2.24–2.83 Å, 0 to 1 Ag at 2.09–2.38 Å


## AgCrZrS4 polymorphs (±5 kJ/mol)

a) Imma, 141.4 Å³ per formula unit, relative energy 0.0 kJ/mol
   Zr: 6 S at 2.55 Å
   Cr: 6 S at 2.43 Å
   Ag: 4 S at 2.45–2.49 Å
   S: 1 to 2 Cr at 2.43 Å, 1 Ag at 2.45–2.49 Å, 1 to 2 Zr at 2.55 Å
b) Pm, 132.1 Å³ per formula unit, relative energy 55.9 kJ/mol
   Zr: 6 S at 2.44–2.83 Å
   Cr: 6 S at 2.38–2.63 Å
   Ag: 7 S at 2.54–3.22 Å
   S: 0 to 4 Cr at 2.38–2.63 Å, 0 to 3 Ag at 2.54–3.22 Å, 0 to 3 Zr at 2.44–2.83 Å
c) Pmn2_1, 131.9 Å³ per formula unit, relative energy 50.7 kJ/mol
   Zr: 6 S at 2.47–2.70 Å
   Cr: 6 S at 2.37–2.52 Å
   Ag: 6 to 8 S at 2.73–3.23 Å
   S: 0 to 3 Zr at 2.47–2.70 Å, 0 to 2 Ag at 2.73–3.23 Å, 0 to 3 Cr at 2.37–2.52 Å
d) Pnma, 131.6 Å³ per formula unit, relative energy 49.7 kJ/mol
   Zr: 6 S at 2.49–2.71 Å
   Cr: 6 S at 2.39–2.46 Å
   Ag: 7 S at 2.64–2.91 Å
   S: 1 to 2 Zr at 2.49–2.71 Å, 0 to 3 Ag at 2.64–2.91 Å, 0 to 3 Cr at 2.39–2.46 Å
e) Cm, 138.8 Å³ per formula unit, relative energy 12.4 kJ/mol
   Zr: 6 S at 2.51–2.58 Å
   Cr: 6 S at 2.42–2.47 Å
   Ag: 6 S at 2.62–2.80 Å
   S: 1 to 2 Cr at 2.42–2.47 Å, 1 to 2 Zr at 2.51–2.58 Å, 1 to 2 Ag at 2.62–2.80 Å
f) P2_1/m, 137.3 Å³ per formula unit, relative energy 48.8 kJ/mol
   Zr: 6 S at 2.53–2.57 Å
   Cr: 6 S at 2.38–2.47 Å
   Ag: 6 S at 2.61–2.83 Å
   S: 0 to 3 Cr at 2.38–2.47 Å, 1 to 2 Ag at 2.61–2.83 Å, 0 to 3 Zr at 2.53–2.57 Å
g) P1, 133.8 Å³ per formula unit, relative energy 125.2 kJ/mol
   Zr: 6 to 7 S at 2.39–2.90 Å
   Cr: 5 to 6 S at 2.31–2.84 Å
   Ag: 4 to 6 S at 2.46–3.23 Å
   S: 0 to 3 Cr at 2.31–2.84 Å, 0 to 3 Zr at 2.39–2.90 Å, 0 to 2 Ag at 2.46–3.23 Å
h) P2/m, 138.9 Å³ per formula unit, relative energy 13.6 kJ/mol
   Zr: 6 S at 2.51–2.58 Å
   Cr: 6 S at 2.43–2.48 Å
   Ag: 6 S at 2.66–2.78 Å
   S: 1 to 2 Cr at 2.43–2.48 Å, 1 to 2 Zr at 2.51–2.58 Å, 1 to 2 Ag at 2.66–2.78 Å


## Zr2Al3C4 polymorphs (±1.4 kcal/mol)

A) P-3m1, 107.5 Å³ per formula unit, energy above the lowest 52.3 kcal/mol; a = 3.279 Å, c = 23.091 Å
   Zr: 6 C at 2.29–2.50 Å, 3 Al at 2.95–2.99 Å, 9 Zr at 3.20–3.29 Å
   Al: 3 C at 1.93–2.09 Å, 3 to 6 Al at 2.84–2.91 Å, 0 to 3 Zr at 2.95–2.99 Å
   C: 0 to 6 Zr at 2.29–2.50 Å, 0 to 3 Al at 1.93–2.09 Å
B) P6_3mc, 119.8 Å³ per formula unit, energy above the lowest 98.5 kcal/mol; a = 3.213 Å, c = 26.804 Å
   Zr: 3 to 6 C at 2.23–2.35 Å, 3 Al at 3.01–3.05 Å, 9 Zr at 3.21–3.26 Å
   Al: 0 to 3 Al at 2.92 Å, 0 to 3 Zr at 3.01–3.05 Å, 0 to 6 C at 2.07–2.34 Å
   C: 0 to 1 C at 1.30 Å, 0 to 3 Al at 2.07–2.34 Å, 0 to 6 Zr at 2.23–2.35 Å
C) P6_3/mmc, 106.8 Å³ per formula unit, energy above the lowest 0.0 kcal/mol; a = 3.336 Å, c = 22.166 Å
   Zr: 6 C at 2.32–2.47 Å, 3 Al at 2.95 Å, 9 Zr at 3.23–3.34 Å
   Al: 3 to 4 C at 1.93–2.05 Å, 3 to 6 Al at 2.78 Å, 0 to 3 Zr at 2.95 Å
   C: 0 to 5 Al at 1.93–2.05 Å, 0 to 6 Zr at 2.32–2.47 Å


## Zr2QAl3 (R-3m), Q = Cr, Co, Ni and Zn (±0.05 eV per atom)

compound,a (Å),c (Å),volume per formula unit (Å³),formation energy from the elements (eV per formula unit)
Zr2CrAl3,5.285,12.771,103.0,-2.49
Zr2CoAl3,5.240,12.451,98.7,-3.33
Zr2NiAl3,5.261,12.376,98.9,-3.65
Zr2ZnAl3,5.296,12.738,103.1,-3.24


## ZrNiAl polymorphs (±1.9 kJ/mol)

1) P-62m, 47.5 Å³ per formula unit, energy above the lowest 0.0 kJ/mol; a = 6.873 Å, c = 3.482 Å
   Zr (0.591, 0.000, 0.000): 5 Ni at 2.71–2.81 Å, 6 Al at 2.92–3.01 Å, 6 Zr at 3.48–3.60 Å
   Al (0.250, 0.000, 0.500): 4 Ni at 2.44–2.63 Å, 6 Zr at 2.92–3.01 Å, 2 Al at 2.97 Å
   Ni (0.000, 0.000, 0.000): 6 Al at 2.44 Å, 3 Zr at 2.81 Å
   Ni (0.333, 0.667, 0.500): 3 Al at 2.63 Å, 6 Zr at 2.71 Å

2) Imma, 51.5 Å³ per formula unit, energy above the lowest 127.2 kJ/mol; a = 4.462 Å, b = 7.867 Å, c = 5.867 Å
   Zr (0.000, 0.500, 0.000): 4 Ni at 2.70 Å, 6 Al at 2.97–3.06 Å, 6 Zr at 3.69–3.93 Å
   Al (0.500, 0.250, 0.880): 2 Ni at 2.44 Å, 2 Al at 2.70 Å, 6 Zr at 2.97–3.06 Å
   Ni (0.750, 0.250, 0.250): 2 Ni at 2.23 Å, 2 Al at 2.44 Å, 4 Zr at 2.70 Å


## Crystal structures (±0.7 kcal/mol per atom)

Na6Al4Zr4Si5S7O48
Space group P1 (No. 1), 222 atoms in the conventional cell
Cell: a = 8.713 Å, b = 14.836 Å, c = 22.229 Å, α = 88.63 °, β = 89.73 °, γ = 89.91 °
Na: neighbours 5 to 9 O at 2.26–3.04 Å
Zr: neighbours 6 O at 1.91–2.36 Å
Al: neighbours 4 to 6 O at 1.67–2.32 Å
Si: neighbours 4 O at 1.56–1.66 Å
S: neighbours 4 O at 1.42–1.51 Å
O: neighbours 0 to 1 S at 1.42–1.51 Å, 0 to 1 Al at 1.67–2.32 Å, 0 to 2 Na at 2.26–3.04 Å, 0 to 1 Zr at 1.91–2.36 Å, 0 to 1 Si at 1.56–1.66 Å
Volume 957.5 Å³ per formula unit, formation energy -4394 kcal/mol

---

NaAlZrSiS2O12
Space group Cc (No. 9), 216 atoms in the conventional cell
Cell: a = 14.778 Å, b = 8.607 Å, c = 22.320 Å, β = 92.08 °
Na ×4 at 0.9246 0.0320 0.5115; neighbours 5 O at 2.26–2.53 Å
Na ×4 at 0.3324 0.0235 0.8411; neighbours 5 O at 2.29–2.48 Å
Na ×4 at 0.6152 0.0042 0.1628; neighbours 6 O at 2.29–2.89 Å
Zr ×4 at 0.5015 0.5195 0.3608; neighbours 6 O at 1.91–2.19 Å
Zr ×4 at 0.3490 0.9713 0.6927; neighbours 6 O at 1.93–2.25 Å
Zr ×4 at 0.6663 0.0322 0.0133; neighbours 6 O at 1.97–2.21 Å
Al ×4 at 0.5013 0.4608 0.6476; neighbours 6 O at 1.78–2.03 Å
Al ×4 at 0.3233 0.0613 0.9908; neighbours 5 O at 1.76–2.03 Å
Al ×4 at 0.6663 0.0458 0.3010; neighbours 5 O at 1.72–2.03 Å
Si ×4 at 0.5138 0.8077 0.2537; neighbours 4 O at 1.60–1.66 Å
Si ×4 at 0.4766 0.8034 0.5828; neighbours 4 O at 1.60–1.65 Å
Si ×4 at 0.8012 0.8522 0.9155; neighbours 4 O at 1.59–1.64 Å
S ×4 at 0.1441 0.8763 0.2475; neighbours 4 O at 1.45–1.48 Å
S ×4 at 0.8524 0.9033 0.2443; neighbours 4 O at 1.45–1.48 Å
S ×4 at 0.3404 0.2378 0.5841; neighbours 4 O at 1.46–1.47 Å
S ×4 at 0.1822 0.8237 0.5865; neighbours 4 O at 1.45–1.49 Å
S ×4 at 0.1909 0.8351 0.9178; neighbours 4 O at 1.43–1.49 Å
S ×4 at 0.5203 0.8715 0.9065; neighbours 4 O at 1.44–1.49 Å
O ×4 at 0.5076 0.7048 0.3140; neighbours 1 Si at 1.62 Å, 1 Zr at 1.91 Å
O ×4 at 0.1023 0.9185 0.3031; neighbours 1 S at 1.45 Å, 1 Zr at 2.19 Å
O ×4 at 0.9073 0.9207 0.2997; neighbours 1 S at 1.46 Å, 1 Zr at 2.09 Å
O ×4 at 0.5111 0.2923 0.6934; neighbours 1 Si at 1.60 Å, 1 Al at 1.78 Å
O ×4 at 0.9015 0.0481 0.6924; neighbours 1 S at 1.45 Å, 1 Al at 1.96 Å
O ×4 at 0.0936 0.0738 0.6943; neighbours 1 S at 1.45 Å, 1 Al at 1.95 Å
O ×4 at 0.3186 0.1771 0.6437; neighbours 1 S at 1.47 Å, 1 Zr at 2.12 Å
O ×4 at 0.4434 0.8985 0.6426; neighbours 1 Si at 1.65 Å, 1 Zr at 1.93 Å, 1 Na at 2.70 Å
O ×4 at 0.2398 0.8631 0.6388; neighbours 1 S at 1.46 Å, 1 Zr at 2.19 Å
O ×4 at 0.3691 0.8885 0.0458; neighbours 1 S at 1.46 Å, 1 Al at 2.03 Å
O ×4 at 0.2192 0.1111 0.0322; neighbours 1 S at 1.46 Å, 1 Al at 1.87 Å
O ×4 at 0.4049 0.1796 0.0274; neighbours 1 Si at 1.61 Å, 1 Al at 1.76 Å, 1 Na at 2.53 Å
O ×4 at 0.6537 0.1886 0.9423; neighbours 1 S at 1.49 Å, 1 Zr at 2.08 Å
O ×4 at 0.7726 0.9370 0.9773; neighbours 1 Si at 1.63 Å, 1 Zr at 1.97 Å, 1 Na at 2.36 Å
O ×4 at 0.5840 0.8928 0.9591; neighbours 1 S at 1.49 Å, 1 Zr at 2.07 Å
O ×4 at 0.2219 0.1857 0.3582; neighbours 1 S at 1.43 Å, 1 Na at 2.47 Å
O ×4 at 0.5639 0.0857 0.3509; neighbours 1 S at 1.47 Å, 1 Al at 1.94 Å
O ×4 at 0.7433 0.0937 0.3575; neighbours 1 Si at 1.59 Å, 1 Al at 1.72 Å
O ×4 at 0.1151 0.0517 0.4200; neighbours 1 S at 1.49 Å, 1 Zr at 2.12 Å
O ×4 at 0.4983 0.2951 0.4050; neighbours 1 S at 1.47 Å, 1 Zr at 2.17 Å
O ×4 at 0.9067 0.0897 0.4116; neighbours 1 Si at 1.64 Å, 1 Zr at 1.93 Å, 1 Na at 2.29 Å
O ×4 at 0.4120 0.3543 0.5900; neighbours 1 S at 1.46 Å, 1 Al at 2.03 Å, 1 Na at 2.34 Å
O ×4 at 0.4892 0.6233 0.5978; neighbours 1 Si at 1.60 Å, 1 Al at 1.79 Å, 1 Na at 2.26 Å
O ×4 at 0.5911 0.3822 0.5924; neighbours 1 S at 1.45 Å, 1 Al at 1.96 Å
O ×4 at 0.4247 0.0755 0.7534; neighbours 1 Si at 1.66 Å, 1 Zr at 1.94 Å, 1 Na at 2.47 Å
O ×4 at 0.3325 0.7652 0.7404; neighbours 1 S at 1.48 Å, 1 Zr at 2.09 Å
O ×4 at 0.2364 0.0599 0.7485; neighbours 1 S at 1.47 Å, 1 Zr at 2.25 Å, 1 Na at 2.48 Å
O ×4 at 0.2643 0.8850 0.9592; neighbours 1 S at 1.46 Å, 1 Al at 1.88 Å
O ×4 at 0.2989 0.1671 0.9240; neighbours 1 Si at 1.61 Å, 1 Al at 1.77 Å, 1 Na at 2.29 Å
O ×4 at 0.4401 0.9635 0.9145; neighbours 1 S at 1.44 Å, 1 Na at 2.30 Å
O ×4 at 0.7577 0.1860 0.0600; neighbours 1 S at 1.47 Å, 1 Zr at 2.14 Å
O ×4 at 0.6788 0.8488 0.0821; neighbours 1 S at 1.49 Å, 1 Zr at 2.21 Å, 1 Na at 2.46 Å
O ×4 at 0.5727 0.1141 0.0676; neighbours 1 Si at 1.63 Å, 1 Zr at 2.00 Å, 1 Na at 2.39 Å
O ×4 at 0.6042 0.9110 0.2584; neighbours 1 Si at 1.60 Å, 1 Al at 1.74 Å, 1 Na at 2.29 Å
O ×4 at 0.6488 0.2044 0.2454; neighbours 1 S at 1.48 Å, 1 Al at 1.86 Å, 1 Na at 2.56 Å
O ×4 at 0.7685 0.9900 0.2466; neighbours 1 S at 1.45 Å, 1 Al at 2.03 Å, 1 Na at 2.89 Å
Volume 236.4 Å³ per formula unit, formation energy -1043 kcal/mol

---

Na8Al2Zr2Si5SO24
Space group P1 (No. 1), 126 atoms in the conventional cell
Cell: a = 8.915 Å, b = 8.933 Å, c = 21.583 Å, α = 90.06 °, β = 90.48 °, γ = 119.55 °
Na: neighbours 6 to 8 O at 2.27–3.03 Å
Zr: neighbours 6 O at 1.93–2.31 Å
Al: neighbours 5 to 6 O at 1.77–2.22 Å
Si: neighbours 4 O at 1.60–1.65 Å
S: neighbours 4 O at 1.45–1.49 Å
O: neighbours 0 to 1 Si at 1.60–1.65 Å, 0 to 1 Al at 1.77–2.22 Å, 1 to 3 Na at 2.27–3.03 Å, 0 to 1 Zr at 1.93–2.31 Å, 0 to 1 S at 1.45–1.49 Å
Volume 498.4 Å³ per formula unit, formation energy -2780 kcal/mol


## ZrAl3 polymorphs (±0.6 kcal/mol)

1) I4/mmm, 69.6 Å³ per formula unit, energy above the lowest 2.4 kcal/mol; a = 3.939 Å, c = 8.963 Å
   Zr (0.000, 0.000, 0.000): 12 Al at 2.79–2.98 Å, 4 Zr at 3.94 Å
   Al (0.000, 0.000, 0.500): 4 Zr at 2.79 Å, 8 Al at 2.98 Å
   Al (0.000, 0.500, 0.250): 8 Al at 2.79–2.98 Å, 4 Zr at 2.98 Å

2) I4/mmm, 68.6 Å³ per formula unit, energy above the lowest 0.0 kcal/mol; a = 3.993 Å, c = 17.206 Å
   Zr (0.500, 0.500, 0.619): 12 Al at 2.83–3.02 Å, 5 Zr at 3.99–4.08 Å
   Al (0.000, 0.500, 0.500): 8 Al at 2.82–2.93 Å, 4 Zr at 2.86 Å
   Al (0.000, 0.500, 0.750): 8 Al at 2.82–2.93 Å, 4 Zr at 3.02 Å
   Al (0.500, 0.500, 0.875): 4 Zr at 2.83 Å, 8 Al at 2.93 Å

3) Pm-3m, 67.9 Å³ per formula unit, energy above the lowest 2.7 kcal/mol; a = 4.080 Å
   Zr (0.000, 0.000, 0.000): 12 Al at 2.88 Å, 6 Zr at 4.08 Å
   Al (0.000, 0.500, 0.500): 8 Al at 2.88 Å, 4 Zr at 2.88 Å


## Crystal structure (±0.05 eV/atom)

### Zr4Al3
Space group P6/mmm (No. 191), 7 atoms in the conventional cell
Cell: a = 5.417 Å, c = 5.365 Å
Zr ×2 at 0.0000 0.0000 0.2598; neighbours 8 Zr at 2.58–3.38 Å, 6 Al at 3.05 Å
Zr ×2 at 0.3333 0.6667 0.5000; neighbours 6 Al at 3.10 Å, 9 Zr at 3.13–3.38 Å
Al ×3 at 0.0000 0.5000 0.0000; neighbours 4 Al at 2.71 Å, 8 Zr at 3.05–3.10 Å
Volume 136.3 Å³ per formula unit, formation energy −0.485 eV/atom
Same arrangement of atoms: Hf4Al3


## Ba5Z2Al2ZrO13 (P6_3/mmc), Z = Gd, Ho, Tm and Lu (±0.7 kcal/mol per atom)

| compound | a (Å) | c (Å) | volume per formula unit (Å³) | Z–O distance (Å) | energy of formation (kcal/mol) |
| --- | --- | --- | --- | --- | --- |
| Ba5Gd2Al2ZrO13 | 5.979 | 25.167 | 389.6 | 2.25 | -1829 |
| Ba5Ho2Al2ZrO13 | 5.943 | 24.957 | 381.6 | 2.22 | -1854 |
| Ba5Tm2Al2ZrO13 | 5.920 | 24.845 | 377.1 | 2.19 | -1863 |
| Ba5Lu2Al2ZrO13 | 5.905 | 24.737 | 373.4 | 2.18 | -1864 |